## Relaxed crystal structures (calculated, ±0.05 eV per atom)

### MoPd2
Space group Immm (No. 71), 6 atoms in the conventional cell
Cell: a = 2.731 Å, b = 3.925 Å, c = 8.141 Å
Mo ×2 at 0.5000 0.5000 0.5000; neighbours 10 Pd at 2.72–2.75 Å, 2 Mo at 2.73 Å
Pd ×4 at 0.0000 0.0000 0.3343; neighbours 7 Pd at 2.70–2.76 Å, 5 Mo at 2.72–2.75 Å
Volume 43.6 Å³ per formula unit, formation energy -0.41 eV per formula unit

### Mg2BiVO6
Space group Cmcm (No. 63), 40 atoms in the conventional cell
Cell: a = 7.887 Å, b = 12.266 Å, c = 5.426 Å
Mg ×8 at 0.3089 0.9118 0.2500; neighbours 5 O at 1.97–2.06 Å
V ×4 at 0.5000 0.1980 0.2500; neighbours 4 O at 1.68–1.73 Å
Bi ×4 at 0.5000 0.4083 0.7500; neighbours 4 O at 2.21 Å
O ×8 at 0.6752 0.2760 0.2500; neighbours 1 V at 1.68 Å, 1 Mg at 1.97 Å
O ×8 at 0.5000 0.8849 0.4914; neighbours 1 V at 1.73 Å, 2 Mg at 2.02 Å
O ×8 at 0.1680 0.0000 0.0000; neighbours 2 Mg at 2.06 Å, 2 Bi at 2.21 Å
Volume 131.2 Å³ per formula unit, formation energy -24.37 eV per formula unit

### NaBeB3O6
Space group Pna2_1 (No. 33), 44 atoms in the conventional cell
Cell: a = 9.133 Å, b = 11.856 Å, c = 4.315 Å
Na ×4 at 0.1720 0.1119 0.2710; neighbours 6 O at 2.32–2.90 Å
Be ×4 at 0.4085 0.0439 0.8348; neighbours 4 O at 1.59–1.66 Å
B ×4 at 0.4322 0.2574 0.8809; neighbours 3 O at 1.32–1.39 Å
B ×4 at 0.0823 0.3359 0.4965; neighbours 3 O at 1.35–1.38 Å
B ×4 at 0.2790 0.3981 0.1592; neighbours 3 O at 1.33–1.39 Å
O ×4 at 0.3868 0.1615 0.0057; neighbours 1 B at 1.32 Å, 1 Be at 1.59 Å, 1 Na at 2.35 Å
O ×4 at 0.0284 0.2393 0.6302; neighbours 2 B at 1.37–1.39 Å, 1 Na at 2.53 Å
O ×4 at 0.0381 0.4412 0.5695; neighbours 1 B at 1.35 Å, 2 Be at 1.66 Å
O ×4 at 0.1944 0.3133 0.2916; neighbours 2 B at 1.38 Å, 1 Na at 2.40 Å
O ×4 at 0.2539 0.0067 0.6904; neighbours 1 B at 1.33 Å, 1 Be at 1.61 Å, 2 Na at 2.32–2.90 Å
O ×4 at 0.8987 0.1345 0.9840; neighbours 2 B at 1.38 Å, 1 Na at 2.80 Å
Volume 116.8 Å³ per formula unit, formation energy -30.35 eV per formula unit

### SmMnSbO
Space group P4/nmm (No. 129), 8 atoms in the conventional cell, origin choice 2
Cell: a = 4.118 Å, c = 9.345 Å
Sm ×2 at 0.2500 0.2500 0.8849; neighbours 4 O at 2.32 Å, 5 Sb at 3.43–3.97 Å, 4 Mn at 4.14 Å
Mn ×2 at 0.2500 0.7500 0.5000; neighbours 4 Sb at 2.72 Å, 4 Mn at 2.91 Å, 4 Sm at 4.14 Å
Sb ×2 at 0.7500 0.7500 0.6902; neighbours 4 Mn at 2.72 Å, 5 Sm at 3.43–3.97 Å
O ×2 at 0.7500 0.2500 0.0000; neighbours 4 Sm at 2.32 Å
Volume 79.3 Å³ per formula unit, formation energy -7.69 eV per formula unit
Same arrangement of atoms: LaMnSbO, CeMnSbO, NdMnSbO

### MnC4NBr3
Space group P1 (No. 1), 18 atoms in the conventional cell
Cell: a = 6.254 Å, b = 8.176 Å, c = 8.227 Å, α = 119.65 °, β = 93.00 °, γ = 91.67 °
Mn ×1 at 0.9916 0.0005 0.9998; neighbours 6 Br at 2.42–2.73 Å
Mn ×1 at 0.4917 0.0006 0.0006; neighbours 6 Br at 2.42–2.73 Å
C ×1 at 0.2145 0.6418 0.1950; neighbours 1 N at 1.48 Å, 1 C at 1.49 Å
C ×1 at 0.2405 0.8080 0.4502; neighbours 1 N at 1.48 Å, 1 C at 1.49 Å
C ×1 at 0.2399 0.5514 0.3614; neighbours 1 N at 1.48 Å, 1 C at 1.49 Å
C ×1 at 0.7410 0.3571 0.8045; neighbours 1 N at 1.48 Å, 1 C at 1.49 Å
C ×1 at 0.7260 0.1915 0.5491; neighbours 1 N at 1.47 Å, 1 C at 1.49 Å
C ×1 at 0.7386 0.4484 0.6387; neighbours 1 N at 1.48 Å, 1 C at 1.49 Å
C ×1 at 0.0655 0.6604 0.3379; neighbours 3 C at 1.49 Å
C ×1 at 0.5686 0.3305 0.6600; neighbours 3 C at 1.49 Å
Br ×1 at 0.7268 0.2776 0.2016; neighbours 2 Mn at 2.42–2.72 Å
Br ×1 at 0.7395 0.8064 0.0704; neighbours 2 Mn at 2.49 Å
Br ×1 at 0.7598 0.9286 0.7248; neighbours 2 Mn at 2.42–2.73 Å
Br ×1 at 0.2580 0.7233 0.7997; neighbours 2 Mn at 2.42–2.73 Å
Br ×1 at 0.2446 0.1948 0.9299; neighbours 2 Mn at 2.49 Å
Br ×1 at 0.2234 0.0720 0.2751; neighbours 2 Mn at 2.42–2.72 Å
N ×1 at 0.3952 0.6731 0.3333; neighbours 3 C at 1.48 Å
N ×1 at 0.8992 0.3340 0.6679; neighbours 3 C at 1.47 Å
Volume 182.2 Å³ per formula unit, formation energy 10.09 eV per formula unit

### MgZn2Cu2H6Cl2O6
Space group P1 (No. 1), 19 atoms in the conventional cell
Cell: a = 5.764 Å, b = 6.352 Å, c = 6.460 Å, α = 88.88 °, β = 86.17 °, γ = 88.50 °
Mg ×1 at 0.6752 0.6124 0.8047; neighbours 3 O at 2.00–2.05 Å, 2 Cl at 2.46–2.54 Å
Zn ×1 at 0.9607 0.8139 0.3660; neighbours 3 O at 1.91–1.96 Å, 1 Cl at 2.36 Å
Zn ×1 at 0.9355 0.3115 0.4377; neighbours 4 O at 1.92–2.00 Å
Cu ×1 at 0.4469 0.5361 0.4582; neighbours 3 O at 1.95–2.18 Å, 1 Cl at 2.82 Å
Cu ×1 at 0.4795 0.0306 0.5174; neighbours 2 O at 1.91 Å
H ×1 at 0.2526 0.7675 0.7038; neighbours 1 O at 0.97 Å
H ×1 at 0.5768 0.2595 0.2267; neighbours 1 O at 0.97 Å
H ×1 at 0.0335 0.3657 0.7887; neighbours 1 O at 0.97 Å
H ×1 at 0.1839 0.1092 0.1841; neighbours 1 O at 0.97 Å
H ×1 at 0.1712 0.5158 0.1720; neighbours 1 O at 0.97 Å
H ×1 at 0.8826 0.9531 0.7203; neighbours 1 O at 0.97 Å
Cl ×1 at 0.6580 0.7913 0.1405; neighbours 1 Zn at 2.36 Å, 1 Mg at 2.46 Å, 1 Cu at 2.82 Å
Cl ×1 at 0.3767 0.3429 0.9318; neighbours 1 Mg at 2.54 Å
O ×1 at 0.4158 0.7674 0.6547; neighbours 1 H at 0.97 Å, 2 Cu at 1.91–1.96 Å, 1 Mg at 2.05 Å
O ×1 at 0.6043 0.2741 0.3724; neighbours 1 H at 0.97 Å, 2 Cu at 1.92–1.95 Å, 1 Zn at 2.00 Å
O ×1 at 0.8844 0.3658 0.7282; neighbours 1 H at 0.97 Å, 1 Zn at 1.92 Å, 1 Mg at 2.00 Å
O ×1 at 0.1164 0.0747 0.3210; neighbours 1 H at 0.97 Å, 2 Zn at 1.91–1.94 Å
O ×1 at 0.1160 0.5463 0.3139; neighbours 1 H at 0.97 Å, 2 Zn at 1.93–1.97 Å, 1 Cu at 2.18 Å
O ×1 at 0.9086 0.8123 0.6686; neighbours 1 H at 0.97 Å, 1 Zn at 1.96 Å, 1 Mg at 2.02 Å
Volume 235.9 Å³ per formula unit, formation energy -25.09 eV per formula unit

---

## Relaxed crystal structures (±0.05 eV/atom)

### Mg3Ga
Space group P-6m2 (No. 187), 4 atoms in the conventional cell
Cell: a = 3.169 Å, c = 9.668 Å
Mg ×1 at 0.0000 0.0000 0.5000; neighbours 12 Mg at 3.16 Å
Mg ×2 at 0.3333 0.6667 0.2330; neighbours 3 Ga at 2.90 Å, 9 Mg at 3.16 Å
Ga ×1 at 0.0000 0.0000 0.0000; neighbours 6 Mg at 2.90 Å
Volume 84.1 Å³ per formula unit, formation energy -0.035 eV/atom

### Ce3YRh4
Space group Pmm2 (No. 25), 8 atoms in the conventional cell
Cell: a = 3.773 Å, b = 4.225 Å, c = 10.765 Å
Ce ×1 at 0.0000 0.5000 0.8633; neighbours 7 Rh at 2.87–3.10 Å, 10 Ce at 3.70–4.23 Å
Ce ×1 at 0.0000 0.0000 0.1454; neighbours 7 Rh at 2.82–3.18 Å, 4 Y at 3.67 Å, 6 Ce at 3.70–4.23 Å
Ce ×1 at 0.5000 0.0000 0.6334; neighbours 7 Rh at 2.87–3.08 Å, 2 Y at 3.61 Å, 8 Ce at 3.76–4.23 Å
Y ×1 at 0.5000 0.5000 0.3616; neighbours 7 Rh at 2.87–3.09 Å, 6 Ce at 3.61–3.67 Å, 4 Y at 3.77–4.23 Å
Rh ×1 at 0.5000 0.5000 0.0921; neighbours 6 Ce at 2.89–3.10 Å, 2 Rh at 2.90 Å, 1 Y at 2.90 Å
Rh ×1 at 0.0000 0.5000 0.5895; neighbours 5 Ce at 2.87–2.95 Å, 2 Rh at 2.88 Å, 2 Y at 3.09 Å
Rh ×1 at 0.0000 0.0000 0.4072; neighbours 3 Ce at 2.82–3.08 Å, 4 Y at 2.87 Å, 2 Rh at 2.88 Å
Rh ×1 at 0.5000 0.0000 0.9076; neighbours 7 Ce at 2.87–3.18 Å, 2 Rh at 2.90 Å
Volume 171.6 Å³ per formula unit, formation energy -0.767 eV/atom

### Li2CrO2
Space group Cmc2_1 (No. 36), 20 atoms in the conventional cell
Cell: a = 2.893 Å, b = 10.078 Å, c = 6.994 Å
Li ×4 at 0.5000 0.0845 0.6261; neighbours 3 O at 1.88 Å
Li ×4 at 0.5000 0.4028 0.8539; neighbours 4 O at 1.93–2.11 Å
Cr ×4 at 0.5000 0.1636 0.0138; neighbours 4 O at 2.00–2.03 Å
O ×4 at 0.5000 0.2126 0.4313; neighbours 3 Li at 1.88–1.93 Å, 2 Cr at 2.00 Å
O ×4 at 0.5000 0.4668 0.5898; neighbours 4 Li at 1.89–2.11 Å, 2 Cr at 2.03 Å
Volume 51.0 Å³ per formula unit, formation energy -1.947 eV/atom

### Tb3Zn11
Space group Immm (No. 71), 28 atoms in the conventional cell
Cell: a = 4.377 Å, b = 8.809 Å, c = 12.912 Å
Tb ×2 at 0.0000 0.0000 0.5000; neighbours 16 Zn at 3.08–3.57 Å, 4 Tb at 3.78–4.38 Å
Tb ×4 at 0.0000 0.0000 0.7928; neighbours 16 Zn at 3.03–3.46 Å, 3 Tb at 3.78–4.38 Å
Zn ×2 at 0.5000 0.0000 0.0000; neighbours 8 Zn at 2.63–2.70 Å, 4 Tb at 3.46 Å
Zn ×4 at 0.0000 0.8197 0.0000; neighbours 8 Zn at 2.57–2.86 Å, 4 Tb at 3.11–3.57 Å
Zn ×8 at 0.5000 0.1402 0.3434; neighbours 5 Zn at 2.47–2.71 Å, 5 Tb at 3.07–3.24 Å
Zn ×8 at 0.5000 0.2166 0.1401; neighbours 6 Zn at 2.53–2.86 Å, 4 Tb at 3.03–3.18 Å
Volume 248.9 Å³ per formula unit, formation energy -0.339 eV/atom

### Rb3Y
Space group I4/mmm (No. 139), 8 atoms in the conventional cell
Cell: a = 6.259 Å, c = 12.897 Å
Rb ×4 at 0.5000 0.0000 0.7500; neighbours 8 Rb at 4.43–4.49 Å, 4 Y at 4.49 Å
Rb ×2 at 0.5000 0.5000 0.0000; neighbours 4 Y at 4.43 Å, 8 Rb at 4.49 Å
Y ×2 at 0.5000 0.5000 0.5000; neighbours 12 Rb at 4.43–4.49 Å
Volume 252.6 Å³ per formula unit, formation energy 0.611 eV/atom

### Pr2Co15Ga2
Space group R-3m (No. 166), 57 atoms in the conventional cell
Cell: a = 8.418 Å, c = 12.301 Å
Pr ×6 at 0.3333 0.6667 0.3156; neighbours 18 Co at 2.95–3.32 Å, 1 Ga at 3.02 Å, 4 Pr at 3.66–4.88 Å
Ga ×6 at 0.3333 0.6667 0.5614; neighbours 12 Co at 2.55–2.74 Å, 1 Ga at 2.59 Å, 1 Pr at 3.02 Å
Co ×9 at 0.5000 0.5000 0.5000; neighbours 8 Co at 2.40–2.43 Å, 2 Ga at 2.55 Å, 2 Pr at 3.32 Å
Co ×18 at 0.9539 0.6206 0.3333; neighbours 8 Co at 2.40–2.59 Å, 2 Ga at 2.74 Å, 2 Pr at 3.03 Å
Co ×18 at 0.1657 0.8343 0.1810; neighbours 8 Co at 2.43–2.59 Å, 1 Ga at 2.59 Å, 3 Pr at 2.95–3.20 Å
Volume 251.7 Å³ per formula unit, formation energy -0.103 eV/atom

### Mg4Si3
Space group C2 (No. 5), 28 atoms in the conventional cell
Cell: a = 9.419 Å, b = 12.022 Å, c = 5.912 Å, β = 128.55 °
Mg ×4 at 0.3498 0.5909 0.6084; neighbours 5 Si at 2.67–3.13 Å, 5 Mg at 3.00–3.24 Å
Mg ×2 at 0.0000 0.7048 0.5000; neighbours 6 Si at 2.74–2.89 Å, 6 Mg at 2.96–3.24 Å
Mg ×2 at 0.5000 0.8043 0.0000; neighbours 6 Si at 2.79–2.81 Å, 6 Mg at 2.96–3.14 Å
Mg ×2 at 0.5000 0.7857 0.5000; neighbours 6 Si at 2.69–2.83 Å, 6 Mg at 2.96–3.27 Å
Mg ×4 at 0.8299 0.9169 0.0827; neighbours 5 Si at 2.77–3.04 Å, 5 Mg at 3.14–3.35 Å
Mg ×2 at 0.0000 0.6896 0.0000; neighbours 6 Si at 2.72–2.99 Å, 6 Mg at 2.96–3.35 Å
Si ×4 at 0.8057 0.8614 0.5590; neighbours 1 Si at 2.54 Å, 8 Mg at 2.77–3.04 Å
Si ×4 at 0.3001 0.6472 0.0451; neighbours 8 Mg at 2.67–3.13 Å
Si ×4 at 0.4693 0.9876 0.6764; neighbours 2 Si at 2.49–2.54 Å, 6 Mg at 2.67–2.99 Å
Volume 130.9 Å³ per formula unit, formation energy 0.015 eV/atom

### Nd3Si6N11
Space group P4bm (No. 100), 40 atoms in the conventional cell
Cell: a = 10.028 Å, c = 4.826 Å
Nd ×4 at 0.6814 0.1814 0.0043; neighbours 8 N at 2.44–2.86 Å, 1 Si at 2.86 Å
Nd ×2 at 0.5000 0.5000 0.9856; neighbours 8 N at 2.57–2.58 Å
Si ×4 at 0.1176 0.6176 0.0419; neighbours 4 N at 1.67–1.75 Å, 1 Nd at 2.86 Å
Si ×8 at 0.5786 0.7092 0.5317; neighbours 4 N at 1.71–1.76 Å
N ×8 at 0.6799 0.5802 0.6462; neighbours 2 Si at 1.71–1.74 Å, 2 Nd at 2.44–2.57 Å
N ×2 at 0.5000 0.0000 0.0737; neighbours 2 Si at 1.67 Å, 2 Nd at 2.59 Å
N ×8 at 0.5757 0.7284 0.1765; neighbours 2 Si at 1.72 Å, 3 Nd at 2.58–2.86 Å
N ×4 at 0.1526 0.6526 0.6943; neighbours 3 Si at 1.75 Å, 1 Nd at 2.79 Å
Volume 242.6 Å³ per formula unit, formation energy -1.457 eV/atom